## Lowest-energy products of mixtures of solids, 0 K (computed, machine-learned potential)

Yb2Se3 + IrSe2: no products of lower energy found
As2O5 + Sb2O5 = 2 SbAsO5   -0.96 ± 0.2 eV


CaCl2 + HCl: no products of lower energy found
Nd2Se3 + Rh2Se3: no products of lower energy found
CdO + Ta2O5 → CdTa2O6   -0.63 ± 0.15 eV
3 HfBr4 + 4 Ce → 3 Hf + 4 CeBr3   -13.83 ± 0.4 eV
LaF3 + Tl: no products of lower energy found
Pm2O3 + Nd: no products of lower energy found


SbI3 + Cr = Sb + CrI3
Formation energies (kcal/mol): SbI3 -30; Cr 0; Sb 0; CrI3 -54.
ΔE = 1×(0) + 1×(-54) − 1×(-30) − 1×(0) = -24 ± 2 kcal/mol

2 PdI2 + Zr = 2 Pd + ZrI4
Formation energies (kcal/mol): PdI2 -18.4; Zr 0.0; Pd 0.0; ZrI4 -119.1.
ΔE = 2×(0.0) + 1×(-119.1) − 2×(-18.4) − 1×(0.0) ≈ -82 ± 3 kcal/mol

Y2Te3 + Nd2Te3: no products of lower energy found

TmN + Zr3N4: no products of lower energy found

LuN + U: no products of lower energy found

US3 + Sn = SnS + US2
Formation energies (kcal/mol): US3 -131; Sn 0; SnS -24; US2 -127.
ΔE = 1×(-24) + 1×(-127) − 1×(-131) − 1×(0) = -20 ± 10 kcal/mol